Crystal structure (computed, from a machine-learned potential, ±0.7 kcal/mol per atom)

Li4Fe3V2Sb3O16
Space group P1 (No. 1), 28 atoms in the conventional cell
Cell: a = 6.015 Å, b = 6.016 Å, c = 9.547 Å, α = 91.23 °, β = 90.31 °, γ = 118.91 °
Li ×1 at 0.3391 0.6710 0.1161; neighbours 4 O at 1.96–2.07 Å
Li ×1 at 0.0173 0.0461 0.0145; neighbours 4 O at 1.74–2.19 Å
Li ×1 at 0.0141 0.0164 0.4980; neighbours 4 O at 1.78–2.01 Å
Li ×1 at 0.6735 0.3515 0.5979; neighbours 4 O at 1.92–2.15 Å
V ×1 at 0.3204 0.6473 0.5009; neighbours 6 O at 1.88–2.25 Å
V ×1 at 0.6519 0.3026 0.0250; neighbours 6 O at 1.88–2.37 Å
Fe ×1 at 0.1661 0.3362 0.7828; neighbours 6 O at 2.06–2.16 Å
Fe ×1 at 0.3398 0.1648 0.2873; neighbours 6 O at 2.05–2.21 Å
Fe ×1 at 0.8279 0.1616 0.2880; neighbours 6 O at 1.98–2.09 Å
Sb ×1 at 0.1624 0.8286 0.7868; neighbours 6 O at 1.94–2.03 Å
Sb ×1 at 0.6585 0.8310 0.7853; neighbours 6 O at 1.94–2.03 Å
Sb ×1 at 0.8327 0.6562 0.2857; neighbours 6 O at 1.95–2.02 Å
O ×1 at 0.1532 0.8200 0.4031; neighbours 1 Li at 1.96 Å, 1 V at 2.00 Å, 1 Sb at 2.01 Å, 1 Fe at 2.15 Å
O ×1 at 0.4730 0.9642 0.6635; neighbours 2 Sb at 2.03 Å, 1 Li at 2.15 Å, 1 V at 2.25 Å
O ×1 at 0.3435 0.6864 0.8993; neighbours 2 Sb at 2.00 Å, 1 Li at 2.07 Å, 1 Fe at 2.13 Å
O ×1 at 0.9832 0.9799 0.6823; neighbours 1 Li at 1.78 Å, 2 Sb at 1.99 Å, 1 Fe at 2.08 Å
O ×1 at 0.9888 0.9811 0.1921; neighbours 1 Li at 1.74 Å, 1 Sb at 1.95 Å, 2 Fe at 1.98–2.05 Å
O ×1 at 0.6740 0.8276 0.3995; neighbours 1 Li at 2.01 Å, 1 Sb at 2.02 Å, 1 Fe at 2.08 Å, 1 V at 2.12 Å
O ×1 at 0.0358 0.5310 0.6623; neighbours 1 Sb at 1.94 Å, 1 Li at 1.99 Å, 1 Fe at 2.06 Å, 1 V at 2.17 Å
O ×1 at 0.4943 0.5373 0.6591; neighbours 1 Sb at 1.94 Å, 1 Li at 1.97 Å, 1 V at 2.12 Å, 1 Fe at 2.13 Å
O ×1 at 0.8396 0.6833 0.8974; neighbours 2 Sb at 2.02 Å, 1 Li at 2.19 Å, 1 V at 2.37 Å
O ×1 at 0.1650 0.3305 0.4058; neighbours 1 V at 1.88 Å, 1 Li at 1.90 Å, 2 Fe at 2.08 Å
O ×1 at 0.5385 0.4932 0.1507; neighbours 1 V at 1.98 Å, 1 Li at 1.98 Å, 1 Sb at 2.00 Å, 1 Fe at 2.21 Å
O ×1 at 0.9656 0.4763 0.1598; neighbours 1 Sb at 2.01 Å, 1 Li at 2.02 Å, 1 V at 2.08 Å, 1 Fe at 2.09 Å
O ×1 at 0.6839 0.3475 0.3970; neighbours 1 Li at 1.92 Å, 1 Sb at 1.97 Å, 2 Fe at 1.99–2.08 Å
O ×1 at 0.3096 0.1430 0.8997; neighbours 1 Li at 1.92 Å, 1 Sb at 1.95 Å, 1 Fe at 2.09 Å, 1 V at 2.15 Å
O ×1 at 0.5297 0.0391 0.1540; neighbours 1 V at 1.88 Å, 1 Li at 1.96 Å, 2 Fe at 2.01–2.08 Å
O ×1 at 0.8183 0.1463 0.8982; neighbours 1 Li at 1.93 Å, 1 Sb at 1.95 Å, 1 V at 2.06 Å, 1 Fe at 2.16 Å
Volume 302.3 Å³ per formula unit, formation energy -1254 kcal/mol

Crystal structures (±1.2 kcal/mol per atom)

Sm2Fe15Ga2C3
Space group R-3m (No. 166), 66 atoms in the conventional cell
Cell: a = 8.728 Å, c = 12.587 Å
Sm ×6 at 0.3333 0.6667 0.3182
Ga ×6 at 0.3333 0.6667 0.5636
Fe ×9 at 0.8333 0.1667 0.1667
Fe ×18 at 0.2847 0.2847 0.0000
Fe ×18 at 0.1631 0.8369 0.1802
C ×9 at 0.5000 0.5000 0.0000
Volume 276.8 Å³ per formula unit, formation energy -47 kcal/mol

YTmZn2
Space group Fm-3m (No. 225), 16 atoms in the conventional cell
Cell: a = 7.062 Å
Y ×4 at 0.0000 0.0000 0.0000
Tm ×4 at 0.5000 0.0000 0.0000
Zn ×8 at 0.2500 0.7500 0.7500
Volume 88.0 Å³ per formula unit, formation energy -33 kcal/mol
Same arrangement of atoms: Mg2LaEr, MgRhZn2, HoErCu2